# Crystal structures (calculated, ±1.2 kcal/mol per atom)

CsGdW2O8
Space group C2/c (No. 15), 48 atoms in the conventional cell
Cell: a = 10.701 Å, b = 10.607 Å, c = 7.590 Å, β = 130.20 °
Cs ×4 at 0.0000 0.1959 0.2500; neighbours 14 O at 2.93–3.90 Å
Gd ×4 at 0.0000 0.7715 0.2500; neighbours 8 O at 2.32–2.71 Å
W ×8 at 0.8076 0.5035 0.2716; neighbours 6 O at 1.77–2.29 Å
O ×8 at 0.8153 0.4328 0.0669; neighbours 2 W at 1.77–2.29 Å, 2 Cs at 2.93 Å
O ×8 at 0.2715 0.6580 0.3673; neighbours 1 W at 1.83 Å, 2 Gd at 2.41–2.71 Å, 2 Cs at 3.12–3.90 Å
O ×8 at 0.0237 0.6067 0.4707; neighbours 2 W at 1.97–2.08 Å, 1 Gd at 2.32 Å, 1 Cs at 3.10 Å
O ×8 at 0.6330 0.4232 0.1998; neighbours 1 W at 1.79 Å, 1 Gd at 2.34 Å, 2 Cs at 3.00–3.35 Å
Volume 164.5 Å³ per formula unit, formation energy -750 kcal/mol

SrCd2As2
Space group P-3m1 (No. 164), 5 atoms in the conventional cell
Cell: a = 4.436 Å, c = 7.374 Å
Sr ×1 at 0.0000 0.0000 0.0000; neighbours 6 As at 3.15 Å, 6 Cd at 3.73 Å, 6 Sr at 4.44 Å
Cd ×2 at 0.3333 0.6667 0.6317; neighbours 4 As at 2.71–2.82 Å, 3 Cd at 3.21 Å, 3 Sr at 3.73 Å
As ×2 at 0.6667 0.3333 0.7503; neighbours 4 Cd at 2.71–2.82 Å, 3 Sr at 3.15 Å
Volume 125.7 Å³ per formula unit, formation energy -86 kcal/mol

Li9Co5Mn2O16
Space group P2/m (No. 10), 32 atoms in the conventional cell
Cell: a = 4.845 Å, b = 11.319 Å, c = 4.936 Å, β = 108.32 °
Li ×2 at 0.0000 0.7346 0.0000; neighbours 6 O at 1.91–2.24 Å
Li ×2 at 0.5000 0.6091 0.0000; neighbours 6 O at 2.02–2.26 Å
Li ×1 at 0.0000 0.5000 0.0000; neighbours 6 O at 1.95–2.15 Å
Li ×2 at 0.5000 0.1322 0.0000; neighbours 6 O at 2.02–2.15 Å
Li ×1 at 0.0000 0.0000 0.0000; neighbours 6 O at 2.05 Å
Li ×1 at 0.5000 0.5000 0.5000; neighbours 6 O at 2.02 Å
Mn ×2 at 0.0000 0.8712 0.5000; neighbours 6 O at 1.87–1.96 Å
Co ×2 at 0.5000 0.7476 0.5000; neighbours 6 O at 1.86–1.99 Å
Co ×2 at 0.0000 0.6222 0.5000; neighbours 6 O at 1.88–1.99 Å
Co ×1 at 0.5000 0.0000 0.5000; neighbours 6 O at 1.91 Å
O ×4 at 0.7620 0.7542 0.2791; neighbours 1 Mn at 1.87 Å, 2 Co at 1.92–1.99 Å, 3 Li at 2.02–2.26 Å
O ×4 at 0.2568 0.6340 0.2756; neighbours 2 Co at 1.86–1.91 Å, 4 Li at 1.91–2.15 Å
O ×2 at 0.7844 0.5000 0.2730; neighbours 2 Co at 1.88 Å, 4 Li at 1.95–2.03 Å
O ×4 at 0.2570 0.1215 0.2791; neighbours 1 Mn at 1.90 Å, 2 Co at 1.91–1.99 Å, 3 Li at 2.06–2.24 Å
O ×2 at 0.7617 0.0000 0.2784; neighbours 1 Co at 1.92 Å, 2 Mn at 1.96 Å, 3 Li at 2.05–2.15 Å
Volume 257.0 Å³ per formula unit, formation energy -1381 kcal/mol

SmNiB4
Space group I4/mmm (No. 139), 48 atoms in the conventional cell
Cell: a = 7.573 Å, c = 8.563 Å
Sm ×4 at 0.5000 0.0000 0.7500; neighbours 16 B at 2.81–2.86 Å, 4 Ni at 2.98 Å, 6 Sm at 3.81–4.28 Å
Sm ×4 at 0.0000 0.0000 0.2021; neighbours 16 B at 2.80–2.88 Å, 4 Ni at 3.07 Å, 5 Sm at 3.46–3.81 Å
Ni ×8 at 0.2735 0.5000 0.0000; neighbours 6 B at 2.09–2.20 Å, 2 Ni at 2.43 Å, 4 Sm at 2.98–3.07 Å
B ×16 at 0.2658 0.2658 0.1521; neighbours 3 B at 1.71–1.75 Å, 2 Ni at 2.20 Å, 4 Sm at 2.80–2.88 Å
B ×16 at 0.7766 0.6120 0.5000; neighbours 4 B at 1.70–1.76 Å, 1 Ni at 2.09 Å, 4 Sm at 2.85 Å
Volume 61.4 Å³ per formula unit, formation energy -83 kcal/mol

PdLa2O4
Space group I4mm (No. 107), 14 atoms in the conventional cell
Cell: a = 4.037 Å, c = 12.562 Å
La ×2 at 0.5000 0.5000 0.8498; neighbours 8 O at 2.38–2.72 Å
La ×2 at 0.0000 0.0000 0.6511; neighbours 8 O at 2.36–2.82 Å
Pd ×2 at 0.5000 0.5000 0.5126; neighbours 4 O at 2.03 Å
O ×4 at 0.0000 0.5000 0.7487; neighbours 4 La at 2.36–2.38 Å
O ×4 at 0.0000 0.5000 0.9946; neighbours 2 Pd at 2.03 Å, 4 La at 2.72–2.82 Å
Volume 102.3 Å³ per formula unit, formation energy -458 kcal/mol

FeP4
Space group P2_1/c (No. 14), 30 atoms in the conventional cell
Cell: a = 4.609 Å, b = 13.617 Å, c = 6.973 Å, β = 101.46 °
Fe ×4 at 0.3597 0.3304 0.6193; neighbours 6 P at 2.17–2.31 Å, 1 Fe at 3.48 Å
Fe ×2 at 0.5000 0.5000 0.0000; neighbours 6 P at 2.24 Å, 2 Fe at 3.48 Å
P ×4 at 0.0074 0.2194 0.5333; neighbours 3 P at 2.16–2.27 Å, 1 Fe at 2.21 Å
P ×4 at 0.5736 0.2253 0.8660; neighbours 2 P at 2.22–2.24 Å, 2 Fe at 2.30 Å
P ×4 at 0.3026 0.9462 0.7496; neighbours 2 P at 2.19–2.21 Å, 2 Fe at 2.24–2.28 Å
P ×4 at 0.1540 0.1072 0.3549; neighbours 2 P at 2.16–2.21 Å, 2 Fe at 2.22–2.25 Å
P ×4 at 0.2365 0.8870 0.3035; neighbours 3 P at 2.22–2.27 Å, 1 Fe at 2.25 Å
P ×4 at 0.1310 0.4444 0.4296; neighbours 1 Fe at 2.17 Å, 3 P at 2.19–2.28 Å
Volume 71.5 Å³ per formula unit, formation energy -45 kcal/mol

---

Na5La3TiSi3S3O24
Space group P1 (No. 1), 117 atoms in the conventional cell
Cell: a = 8.795 Å, b = 9.208 Å, c = 22.953 Å, α = 87.63 °, β = 87.46 °, γ = 61.76 °
Na: neighbours 5 to 9 O at 2.18–3.04 Å
La: neighbours 7 to 8 O at 2.25–3.34 Å
Ti: neighbours 4 to 6 O at 1.78–2.24 Å
Si: neighbours 4 O at 1.58–1.72 Å
S: neighbours 4 O at 1.44–1.51 Å
O: neighbours 0 to 1 S at 1.44–1.51 Å, 0 to 2 La at 2.25–3.34 Å, 0 to 3 Na at 2.18–3.04 Å, 0 to 1 Si at 1.58–1.72 Å, 0 to 1 Ti at 1.78–2.24 Å
Volume 545.2 Å³ per formula unit, formation energy -2413 kcal/mol

Sc6FeTe2
Space group P-62m (No. 189), 9 atoms in the conventional cell
Cell: a = 7.669 Å, c = 3.798 Å
Sc ×3 at 0.2367 0.0000 0.0000; neighbours 2 Fe at 2.63 Å, 2 Te at 3.00 Å, 10 Sc at 3.14–3.80 Å
Sc ×3 at 0.6121 0.0000 0.5000; neighbours 1 Fe at 2.97 Å, 4 Te at 3.04 Å, 12 Sc at 3.22–4.11 Å
Fe ×1 at 0.0000 0.0000 0.5000; neighbours 9 Sc at 2.63–2.97 Å
Te ×2 at 0.3333 0.6667 0.0000; neighbours 9 Sc at 3.00–3.04 Å
Volume 193.4 Å³ per formula unit, formation energy -139 kcal/mol
Same arrangement of atoms: Zr6FeSb2, Sc6NiTe2, Sc6FeSb2, Hf6NiSb2

Co3NiO8
Space group R-3m (No. 166), 36 atoms in the conventional cell
Cell: a = 5.597 Å, c = 13.033 Å
Co ×9 at 0.5000 0.0000 0.0000; neighbours 6 O at 1.86 Å
Ni ×3 at 0.3333 0.6667 0.6667; neighbours 6 O at 1.87 Å
O ×6 at 0.3333 0.6667 0.9287; neighbours 3 Co at 1.86 Å
O ×18 at 0.9996 0.4998 0.2615; neighbours 1 Ni at 1.87 Å, 2 Co at 1.87 Å
Volume 117.9 Å³ per formula unit, formation energy -241 kcal/mol
Same arrangement of atoms: NiMn3O8, Mn3SbO8, Co3TeO8, Co3FeO8

KUTe2O8
Space group Cmcm (No. 63), 48 atoms in the conventional cell
Cell: a = 7.643 Å, b = 8.774 Å, c = 11.737 Å
K ×4 at 0.0000 0.0000 0.5000; neighbours 8 O at 2.68–3.08 Å
U ×4 at 0.5000 0.0000 0.5000; neighbours 6 O at 1.82–2.24 Å
Te ×8 at 0.7499 0.8209 0.2500; neighbours 4 O at 1.86–2.04 Å
O ×8 at 0.0000 0.6994 0.4586; neighbours 1 U at 1.82 Å, 1 K at 2.68 Å
O ×16 at 0.7078 0.9558 0.3691; neighbours 1 Te at 1.86 Å, 1 U at 2.24 Å, 1 K at 2.74 Å
O ×4 at 0.0000 0.8948 0.2500; neighbours 2 Te at 2.02 Å, 2 K at 3.08 Å
O ×4 at 0.0000 0.2403 0.2500; neighbours 2 Te at 2.04 Å
Volume 196.8 Å³ per formula unit, formation energy -530 kcal/mol

K2CAsPO7
Space group P2_1 (No. 4), 24 atoms in the conventional cell
Cell: a = 5.634 Å, b = 7.271 Å, c = 9.934 Å, β = 99.70 °
K ×2 at 0.8011 0.0382 0.3360; neighbours 7 O at 2.59–3.48 Å
K ×2 at 0.7003 0.5008 0.2544; neighbours 7 O at 2.69–3.48 Å
As ×2 at 0.1542 0.7860 0.1230; neighbours 3 O at 1.79 Å
P ×2 at 0.2240 0.2128 0.1083; neighbours 4 O at 1.48–1.61 Å
C ×2 at 0.2744 0.7897 0.3917; neighbours 3 O at 1.24–1.39 Å
O ×2 at 0.7810 0.3245 0.4954; neighbours 1 C at 1.24 Å, 3 K at 2.63–3.07 Å
O ×2 at 0.0814 0.7450 0.2906; neighbours 1 C at 1.39 Å, 1 As at 1.81 Å, 2 K at 2.74–2.76 Å
O ×2 at 0.4758 0.7915 0.3549; neighbours 1 C at 1.25 Å, 2 K at 2.59–2.74 Å
O ×2 at 0.0915 0.0268 0.1413; neighbours 1 P at 1.60 Å, 1 As at 1.80 Å, 1 K at 2.74 Å
O ×2 at 0.1008 0.3642 0.1705; neighbours 1 P at 1.49 Å, 3 K at 2.72–3.48 Å
O ×2 at 0.8476 0.7281 0.0556; neighbours 1 P at 1.61 Å, 1 As at 1.79 Å, 1 K at 2.81 Å
O ×2 at 0.4894 0.1924 0.1411; neighbours 1 P at 1.48 Å, 2 K at 2.64–2.69 Å
Volume 200.6 Å³ per formula unit, formation energy -559 kcal/mol

Ag2AuHg
Space group I-4m2 (No. 119), 8 atoms in the conventional cell
Cell: a = 4.125 Å, c = 8.199 Å
Ag ×2 at 0.5000 0.0000 0.7500; neighbours 4 Au at 2.91 Å, 4 Ag at 2.91 Å, 4 Hg at 2.92 Å
Ag ×2 at 0.5000 0.5000 0.0000; neighbours 4 Hg at 2.91 Å, 4 Ag at 2.91 Å, 4 Au at 2.92 Å
Hg ×2 at 0.0000 0.5000 0.7500; neighbours 4 Au at 2.91 Å, 8 Ag at 2.91 Å
Au ×2 at 0.0000 0.0000 0.0000; neighbours 8 Ag at 2.91 Å, 4 Hg at 2.91 Å
Volume 69.8 Å³ per formula unit, formation energy -6 kcal/mol
Same arrangement of atoms: LiCd2In, Pd2CuSb, Pd2CuTl, Ir2ZnIn